## Polymorphs of Li3Fe2Si2O8 (computed, ±10 kJ/mol)

a) P2_1, 168.0 Å³ per formula unit, relative energy 40.1 kJ/mol; a = 5.088 Å, b = 10.847 Å, c = 6.088 Å, β = 91.0 °
   Li: 4 O at 1.85–2.16 Å
   Fe: 4 O at 1.84–2.04 Å
   Si: 4 O at 1.60–1.67 Å
   O: 1 Si at 1.60–1.67 Å, 1 to 2 Li at 1.85–2.16 Å, 1 Fe at 1.84–2.04 Å

b) P2_1/c, 168.4 Å³ per formula unit, relative energy 0.0 kJ/mol; a = 8.170 Å, b = 10.482 Å, c = 8.120 Å, β = 104.4 °
   Li: 4 O at 1.89–2.08 Å
   Fe: 4 O at 1.87–2.03 Å
   Si: 4 O at 1.61–1.65 Å
   O: 1 Si at 1.61–1.65 Å, 1 to 2 Li at 1.89–2.08 Å, 1 Fe at 1.87–2.03 Å

c) P1, 162.3 Å³ per formula unit, relative energy 38.4 kJ/mol; a = 4.901 Å, b = 5.393 Å, c = 6.141 Å, α = 89.2 °, β = 89.5 °, γ = 89.0 °
   Li: 4 O at 1.84–2.04 Å
   Fe: 4 O at 1.87–2.04 Å
   Si: 4 O at 1.60–1.68 Å
   O: 1 Si at 1.60–1.68 Å, 1 to 2 Li at 1.84–2.04 Å, 1 Fe at 1.87–2.04 Å

d) P2_1, 168.8 Å³ per formula unit, relative energy 10.8 kJ/mol; a = 5.034 Å, b = 10.490 Å, c = 6.395 Å, β = 90.1 °
   Li: 4 O at 1.87–2.16 Å
   Fe: 4 O at 1.84–2.05 Å
   Si: 4 O at 1.59–1.67 Å
   O: 1 Si at 1.59–1.67 Å, 1 Fe at 1.84–2.05 Å, 1 to 2 Li at 1.87–2.16 Å

e) P1, 170.2 Å³ per formula unit, relative energy 21.2 kJ/mol; a = 5.150 Å, b = 5.201 Å, c = 6.360 Å, α = 91.5 °, β = 90.2 °, γ = 92.0 °
   Li: 4 O at 1.83–2.15 Å
   Fe: 4 O at 1.85–2.03 Å
   Si: 4 O at 1.60–1.67 Å
   O: 1 Si at 1.60–1.67 Å, 1 Fe at 1.85–2.03 Å, 1 to 2 Li at 1.83–2.15 Å

f) Pc, 168.7 Å³ per formula unit, relative energy 8.4 kJ/mol; a = 6.398 Å, b = 5.035 Å, c = 10.477 Å, β = 91.1 °
   Li: 4 O at 1.86–2.12 Å
   Fe: 4 O at 1.84–2.05 Å
   Si: 4 O at 1.59–1.67 Å
   O: 1 Si at 1.59–1.67 Å, 1 to 2 Li at 1.86–2.12 Å, 1 Fe at 1.84–2.05 Å